Crystal structures (calculated, ±3 kJ/mol per atom)

### MnTe2
Space group Pa-3 (No. 205), 12 atoms in the conventional cell
Cell: a = 6.940 Å
Mn ×4 at 0.0000 0.0000 0.0000
Te ×8 at 0.3856 0.3856 0.3856
Volume 83.6 Å³ per formula unit, formation energy -130 kJ/mol
Same arrangement of atoms: CdSe2, PtBi2, RhS2, CuS2

### MnFe4Bi5O15
Space group P1 (No. 1), 50 atoms in the conventional cell
Cell: a = 5.641 Å, b = 9.606 Å, c = 12.282 Å, α = 97.70 °, β = 102.08 °, γ = 105.29 °
Mn ×1 at 0.6153 0.9422 0.1673
Mn ×1 at 0.1142 0.4449 0.6690
Fe ×1 at 0.1970 0.3407 0.9615
Fe ×1 at 0.8106 0.7444 0.7659
Fe ×1 at 0.3980 0.1423 0.5641
Fe ×1 at 0.9997 0.5418 0.3621
Fe ×1 at 0.4967 0.0404 0.8652
Fe ×1 at 0.7026 0.8433 0.4649
Fe ×1 at 0.3080 0.2461 0.2673
Fe ×1 at 0.8947 0.6422 0.0646
Bi ×1 at 0.2911 0.6964 0.9039
Bi ×1 at 0.8801 0.0989 0.6995
Bi ×1 at 0.4893 0.4996 0.4979
Bi ×1 at 0.0952 0.9011 0.3032
Bi ×1 at 0.6810 0.2957 0.0961
Bi ×1 at 0.9871 0.9976 0.9989
Bi ×1 at 0.5989 0.3971 0.7939
Bi ×1 at 0.1869 0.7915 0.5968
Bi ×1 at 0.7929 0.1986 0.3984
Bi ×1 at 0.3790 0.5947 0.1920
O ×1 at 0.0999 0.9723 0.4943
O ×1 at 0.7000 0.3722 0.3036
O ×1 at 0.2855 0.7639 0.0975
O ×1 at 0.8932 0.1720 0.9019
O ×1 at 0.5216 0.5714 0.7015
O ×1 at 0.0155 0.6311 0.2315
O ×1 at 0.6269 0.0363 0.0387
O ×1 at 0.2088 0.4348 0.8299
O ×1 at 0.8329 0.8358 0.6337
O ×1 at 0.4331 0.2344 0.4348
O ×1 at 0.4823 0.0757 0.2476
O ×1 at 0.0588 0.4720 0.0457
O ×1 at 0.6734 0.8782 0.8492
O ×1 at 0.2561 0.2778 0.6471
O ×1 at 0.8706 0.6783 0.4466
O ×1 at 0.6892 0.8571 0.3045
O ×1 at 0.2876 0.2599 0.1097
O ×1 at 0.8905 0.6523 0.9056
O ×1 at 0.4776 0.0528 0.7075
O ×1 at 0.0940 0.4625 0.5142
O ×1 at 0.8203 0.8266 0.1109
O ×1 at 0.4273 0.2223 0.9172
O ×1 at 0.0473 0.6265 0.7128
O ×1 at 0.6365 0.0264 0.5163
O ×1 at 0.2288 0.4238 0.3189
O ×1 at 0.9944 0.0975 0.2556
O ×1 at 0.5656 0.4982 0.0468
O ×1 at 0.1771 0.8933 0.8536
O ×1 at 0.7562 0.2934 0.6547
O ×1 at 0.3788 0.6974 0.4487
Volume 307.5 Å³ per formula unit, formation energy -3548 kJ/mol

### TeO2
Space group P2_12_12_1 (No. 19), 12 atoms in the conventional cell
Cell: a = 4.340 Å, b = 4.815 Å, c = 8.593 Å
Te ×4 at 0.8685 0.5268 0.1010
O ×4 at 0.2703 0.6400 0.0381
O ×4 at 0.6789 0.2667 0.7805
Volume 44.9 Å³ per formula unit, formation energy -325 kJ/mol


Crystal structures (±0.05 eV per atom)

### FeZr4Se8
Space group C2/m (No. 12), 26 atoms in the conventional cell
Cell: a = 12.216 Å, b = 7.446 Å, c = 8.851 Å, β = 133.34 °
Zr ×4; neighbours 6 Se at 2.67–2.71 Å
Zr ×4; neighbours 6 Se at 2.66–2.71 Å
Fe ×2; neighbours 6 Se at 2.59 Å
Se ×4; neighbours 1 Fe at 2.60 Å, 3 Zr at 2.71 Å
Se ×4; neighbours 3 Zr at 2.66 Å
Se ×8; neighbours 1 Fe at 2.59 Å, 3 Zr at 2.69 Å
Volume 292.8 Å³ per formula unit, formation energy −17.92 eV per formula unit

---

### Ni4B3
Space group C2/c (No. 15), 28 atoms in the conventional cell
Cell: a = 6.375 Å, b = 4.868 Å, c = 7.778 Å, β = 102.46 °
Ni ×8; neighbours 5 B at 2.04–2.15 Å, 10 Ni at 2.50–3.06 Å
Ni ×8; neighbours 6 B at 2.07–2.39 Å, 10 Ni at 2.50–3.06 Å
B ×8; neighbours 2 B at 1.86–1.88 Å, 7 Ni at 2.04–2.14 Å
B ×4; neighbours 2 B at 1.86 Å, 8 Ni at 2.09–2.39 Å
Volume 58.9 Å³ per formula unit, formation energy −1.81 eV per formula unit

---

### VCoP
Space group Pnma (No. 62), 12 atoms in the conventional cell
Cell: a = 5.858 Å, b = 3.500 Å, c = 6.691 Å
V ×4; neighbours 5 P at 2.41–2.53 Å, 6 Co at 2.70–2.74 Å, 6 V at 2.88–3.50 Å
Co ×4; neighbours 4 P at 2.22–2.24 Å, 2 Co at 2.56 Å, 6 V at 2.70–2.74 Å
P ×4; neighbours 4 Co at 2.22–2.24 Å, 5 V at 2.41–2.53 Å
Volume 34.3 Å³ per formula unit, formation energy −2.53 eV per formula unit

---

### Sr6MgW4O18
Space group P1 (No. 1), 29 atoms in the conventional cell
Cell: a = 7.104 Å, b = 7.359 Å, c = 9.035 Å, α = 77.39 °, β = 79.09 °, γ = 86.60 °
Sr ×1; neighbours 7 O at 2.42–3.36 Å
Sr ×1; neighbours 6 O at 2.38–2.73 Å
Sr ×1; neighbours 8 O at 2.46–3.18 Å
Sr ×1; neighbours 7 O at 2.50–2.73 Å
Sr ×1; neighbours 7 O at 2.37–3.30 Å
Sr ×1; neighbours 7 O at 2.43–2.84 Å
Mg ×1; neighbours 4 O at 1.89–2.34 Å
W ×1; neighbours 5 O at 1.77–2.05 Å
W ×1; neighbours 6 O at 1.81–2.06 Å, 1 W at 2.49 Å
W ×1; neighbours 6 O at 1.74–2.51 Å, 1 W at 2.49 Å
W ×1; neighbours 5 O at 1.75–2.04 Å
O ×1; neighbours 1 W at 1.74 Å, 1 Sr at 2.54 Å
O ×1; neighbours 1 W at 1.81 Å, 3 Sr at 2.52–2.84 Å
O ×1; neighbours 1 Mg at 1.90 Å, 4 Sr at 2.47–2.80 Å
O ×1; neighbours 2 W at 1.95–1.97 Å, 1 Sr at 2.42 Å
O ×1; neighbours 2 W at 1.96–2.05 Å, 2 Sr at 2.48–3.30 Å
O ×1; neighbours 2 W at 1.93–2.51 Å, 2 Sr at 2.46–2.48 Å
O ×1; neighbours 1 W at 1.83 Å, 3 Sr at 2.62–2.73 Å
O ×1; neighbours 1 W at 1.75 Å, 2 Sr at 2.58–2.72 Å
O ×1; neighbours 1 W at 1.81 Å, 1 Mg at 2.34 Å, 2 Sr at 2.55–2.77 Å
O ×1; neighbours 2 W at 1.96–2.05 Å, 2 Sr at 2.50–3.18 Å
O ×1; neighbours 1 W at 1.81 Å, 2 Sr at 2.44–2.52 Å
O ×1; neighbours 1 Mg at 1.89 Å, 3 Sr at 2.38–2.43 Å
O ×1; neighbours 2 W at 2.04 Å, 2 Sr at 2.46–2.80 Å
O ×1; neighbours 1 Mg at 1.92 Å, 4 Sr at 2.37–2.94 Å
O ×1; neighbours 1 W at 1.81 Å, 3 Sr at 2.56–2.74 Å
O ×1; neighbours 2 W at 1.94–2.06 Å, 1 Sr at 2.50 Å
O ×1; neighbours 2 W at 1.92–2.09 Å, 2 Sr at 2.76–2.84 Å
O ×1; neighbours 1 W at 1.77 Å, 3 Sr at 2.60–3.36 Å
Volume 452.6 Å³ per formula unit, formation energy −77.96 eV per formula unit